# Crystal structures (computed, from a machine-learned potential, ±0.03 eV per atom)

### K4LiMn4O8
Space group Pm (No. 6), 17 atoms in the conventional cell
Cell: a = 6.909 Å, b = 2.937 Å, c = 11.737 Å, β = 90.17 °
K ×1 at 0.3228 0.5000 0.1038; neighbours 5 O at 2.49–2.75 Å
K ×1 at 0.1941 0.5000 0.6441; neighbours 6 O at 2.62–2.79 Å
K ×1 at 0.5427 0.0000 0.8466; neighbours 5 O at 2.64–2.75 Å
K ×1 at 0.9739 0.0000 0.3618; neighbours 7 O at 2.65–3.27 Å
Li ×1 at 0.6151 0.5000 0.2543; neighbours 3 O at 1.83–1.86 Å
Mn ×1 at 0.8288 0.5000 0.0872; neighbours 5 O at 2.03–2.17 Å
Mn ×1 at 0.0355 0.0000 0.9067; neighbours 5 O at 1.95–2.11 Å
Mn ×1 at 0.4586 0.0000 0.4291; neighbours 5 O at 1.92–2.20 Å
Mn ×1 at 0.7161 0.5000 0.5929; neighbours 5 O at 1.91–2.17 Å
O ×1 at 0.6411 0.0000 0.1628; neighbours 2 Li at 1.83 Å, 2 Mn at 2.15 Å, 3 K at 2.73–3.27 Å
O ×1 at 0.2154 0.5000 0.8778; neighbours 2 Mn at 1.95 Å, 4 K at 2.72–2.75 Å
O ×1 at 0.2820 0.5000 0.4125; neighbours 2 Mn at 1.92 Å, 3 K at 2.65–2.79 Å
O ×1 at 0.8930 0.0000 0.5928; neighbours 2 Mn at 1.91 Å, 3 K at 2.62–2.77 Å
O ×1 at 0.0327 0.0000 0.0862; neighbours 3 Mn at 2.03–2.11 Å, 3 K at 2.49–3.26 Å
O ×1 at 0.8452 0.5000 0.9027; neighbours 3 Mn at 1.97–2.17 Å, 2 K at 2.64 Å
O ×1 at 0.5277 0.0000 0.6121; neighbours 3 Mn at 1.98–2.20 Å, 3 K at 2.75 Å
O ×1 at 0.6460 0.5000 0.4121; neighbours 1 Li at 1.86 Å, 3 Mn at 1.97–2.17 Å, 2 K at 2.77 Å
Volume 238.1 Å³ per formula unit, formation energy -31.90 eV per formula unit

### K11LiMn4O16
Space group I-42m (No. 121), 64 atoms in the conventional cell
Cell: a = 7.880 Å, c = 17.019 Å
K ×4 at 0.5000 0.5000 0.7860; neighbours 8 O at 2.62–3.20 Å
K ×4 at 0.0000 0.5000 0.5000; neighbours 8 O at 2.61–3.21 Å
K ×4 at 0.5000 0.0000 0.7500; neighbours 8 O at 2.86–2.94 Å
K ×8 at 0.3026 0.3026 0.6210; neighbours 6 O at 2.64–3.18 Å
K ×2 at 0.5000 0.5000 0.0000; neighbours 8 O at 2.91 Å
Li ×2 at 0.5000 0.5000 0.5000; neighbours 4 O at 1.90 Å
Mn ×8 at 0.2407 0.7593 0.6260; neighbours 4 O at 1.70 Å
O ×8 at 0.7134 0.2866 0.7213; neighbours 1 Mn at 1.70 Å, 5 K at 2.62–3.20 Å
O ×8 at 0.8583 0.8583 0.9379; neighbours 1 Mn at 1.70 Å, 1 Li at 1.90 Å, 5 K at 2.89–3.21 Å
O ×16 at 0.0304 0.7235 0.6126; neighbours 1 Mn at 1.70 Å, 5 K at 2.61–2.94 Å
Volume 528.4 Å³ per formula unit, formation energy -59.28 eV per formula unit

### KLiMnO2
Space group Cccm (No. 66), 40 atoms in the conventional cell
Cell: a = 8.795 Å, b = 9.019 Å, c = 6.826 Å
K ×4 at 0.7500 0.7500 0.5000; neighbours 6 O at 2.79–2.90 Å
K ×4 at 0.0000 0.5000 0.7500; neighbours 6 O at 2.73–2.83 Å
Li ×8 at 0.5000 0.6398 0.7500; neighbours 4 O at 2.01–2.17 Å
Mn ×8 at 0.2738 0.3927 0.0000; neighbours 4 O at 2.01–2.12 Å, 1 Mn at 2.61 Å
O ×8 at 0.3218 0.5000 0.7500; neighbours 2 Mn at 2.01 Å, 2 Li at 2.01 Å, 3 K at 2.83–2.90 Å
O ×8 at 0.4332 0.2274 0.0000; neighbours 2 Mn at 2.05–2.12 Å, 2 Li at 2.17 Å, 3 K at 2.73–2.79 Å
Volume 67.7 Å³ per formula unit, formation energy -9.22 eV per formula unit

### KLiMnO2
Space group C2/m (No. 12), 20 atoms in the conventional cell
Cell: a = 11.019 Å, b = 3.397 Å, c = 8.322 Å, β = 120.92 °
K ×4 at 0.6592 0.5000 0.1320; neighbours 8 O at 2.86–3.53 Å
Li ×4 at 0.3375 0.0000 0.5543; neighbours 4 O at 1.94–2.12 Å
Mn ×4 at 0.4547 0.5000 0.3151; neighbours 4 O at 2.02–2.14 Å, 1 Mn at 2.70 Å
O ×4 at 0.5353 0.0000 0.8094; neighbours 2 Mn at 2.02 Å, 1 Li at 2.12 Å, 5 K at 2.86–3.14 Å
O ×4 at 0.1624 0.0000 0.5582; neighbours 3 Li at 1.94 Å, 2 Mn at 2.04–2.14 Å, 3 K at 2.86–3.53 Å
Volume 66.8 Å³ per formula unit, formation energy -9.38 eV per formula unit

### K2LiMn2O4
Space group C2 (No. 5), 36 atoms in the conventional cell
Cell: a = 9.141 Å, b = 9.222 Å, c = 6.197 Å, β = 98.84 °
K ×2 at 0.5000 0.4453 0.5000; neighbours 6 O at 2.78–2.89 Å
K ×2 at 0.5000 0.4862 0.0000; neighbours 4 O at 2.54–2.60 Å
K ×4 at 0.3130 0.7422 0.2891; neighbours 6 O at 2.62–2.91 Å
Li ×2 at 0.5000 0.9744 0.5000; neighbours 4 O at 1.90–2.20 Å
Li ×2 at 0.5000 0.1536 0.0000; neighbours 4 O at 2.03–2.07 Å
Mn ×4 at 0.6438 0.8952 0.1705; neighbours 5 O at 2.07–2.28 Å
Mn ×4 at 0.7110 0.1182 0.7228; neighbours 4 O at 1.86–1.90 Å
O ×4 at 0.4019 0.6888 0.7239; neighbours 2 Mn at 1.86–2.08 Å, 4 K at 2.60–2.86 Å
O ×4 at 0.3510 0.2812 0.1340; neighbours 2 Mn at 1.88–2.21 Å, 1 Li at 2.07 Å, 3 K at 2.54–2.89 Å
O ×4 at 0.3006 0.0079 0.5389; neighbours 1 Li at 1.90 Å, 2 Mn at 1.90–2.07 Å, 3 K at 2.69–2.91 Å
O ×4 at 0.4109 0.9869 0.1506; neighbours 3 Mn at 1.89–2.28 Å, 2 Li at 2.03–2.20 Å, 1 K at 2.62 Å
Volume 129.0 Å³ per formula unit, formation energy -16.52 eV per formula unit

### KLi2Mn2O4
Space group P2_1/m (No. 11), 18 atoms in the conventional cell
Cell: a = 3.170 Å, b = 12.396 Å, c = 5.409 Å, β = 92.27 °
K ×2 at 0.4490 0.7500 0.3418; neighbours 6 O at 2.72–2.74 Å
Li ×4 at 0.0185 0.3556 0.1513; neighbours 3 O at 1.82–1.87 Å
Mn ×2 at 0.5000 0.0000 0.0000; neighbours 6 O at 1.94–2.31 Å
Mn ×2 at 0.0000 0.5000 0.5000; neighbours 6 O at 2.16–2.36 Å
O ×4 at 0.5214 0.4031 0.2918; neighbours 2 Li at 1.84–1.87 Å, 3 Mn at 1.98–2.36 Å, 1 K at 2.74 Å
O ×4 at 0.0677 0.4102 0.8409; neighbours 1 Li at 1.82 Å, 3 Mn at 1.94–2.31 Å, 2 K at 2.72–2.73 Å
Volume 106.2 Å³ per formula unit, formation energy -17.39 eV per formula unit